Relaxed crystal structures (calculated, from a machine-learned potential, ±0.9 kcal/mol per atom)

Nd3UCl3O6
Space group P6_3/m (No. 176), 26 atoms in the conventional cell
Cell: a = 9.294 Å, c = 5.498 Å
Nd ×6; neighbours 6 O at 2.38–2.61 Å, 4 Cl at 2.95–3.05 Å
U ×2; neighbours 6 O at 2.08 Å, 3 Cl at 3.43 Å
Cl ×6; neighbours 4 Nd at 2.95–3.05 Å, 1 U at 3.43 Å
O ×12; neighbours 1 U at 2.08 Å, 3 Nd at 2.38–2.61 Å
Volume 205.6 Å³ per formula unit, formation energy -1025 kcal/mol

Nd3S2Cl5
Space group P2_1/c (No. 14), 40 atoms in the conventional cell
Cell: a = 21.591 Å, b = 6.519 Å, c = 7.004 Å, β = 97.85 °
Nd ×4; neighbours 2 S at 2.76 Å, 6 Cl at 2.79–3.32 Å
Nd ×4; neighbours 2 S at 2.73–2.76 Å, 6 Cl at 2.79–3.62 Å
Nd ×4; neighbours 4 S at 2.79–2.88 Å, 4 Cl at 2.82–3.12 Å
S ×4; neighbours 4 Nd at 2.76–2.81 Å
S ×4; neighbours 4 Nd at 2.73–2.88 Å
Cl ×4; neighbours 3 Nd at 2.83–2.94 Å
Cl ×4; neighbours 4 Nd at 2.82–3.62 Å
Cl ×4; neighbours 3 Nd at 2.79–3.12 Å
Cl ×4; neighbours 3 Nd at 2.82–2.92 Å
Cl ×4; neighbours 3 Nd at 2.79–3.01 Å
Volume 244.2 Å³ per formula unit, formation energy -598 kcal/mol


Relaxed crystal structures (±3 kJ/mol per atom)

### Nd3SiS6Cl
Space group Pnma (No. 62), 88 atoms in the conventional cell
Cell: a = 12.361 Å, b = 10.310 Å, c = 16.123 Å
Nd ×4 at 0.8763 0.7500 0.3621; neighbours 8 S at 2.73–3.76 Å
Nd ×8 at 0.1171 0.4646 0.1117; neighbours 6 S at 2.74–3.02 Å, 2 Cl at 2.86–2.90 Å
Nd ×4 at 0.6130 0.7500 0.8754; neighbours 8 S at 2.83–3.15 Å
Nd ×8 at 0.8122 0.0426 0.5954; neighbours 7 S at 2.73–3.29 Å, 1 Cl at 2.81 Å
Si ×4 at 0.8332 0.7500 0.7214; neighbours 4 S at 2.11 Å
Si ×4 at 0.1149 0.7500 0.2396; neighbours 4 S at 2.11–2.15 Å
S ×4 at 0.5218 0.2500 0.2906; neighbours 1 Si at 2.11 Å, 3 Nd at 2.96–3.15 Å
S ×8 at 0.8434 0.5088 0.4309; neighbours 4 Nd at 2.73–2.92 Å
S ×4 at 0.1219 0.2500 0.4046; neighbours 1 Si at 2.11 Å, 4 Nd at 2.94–3.76 Å
S ×4 at 0.5628 0.7500 0.0469; neighbours 4 Nd at 2.73–2.83 Å
S ×8 at 0.4738 0.0812 0.7691; neighbours 1 Si at 2.11 Å, 3 Nd at 2.95–3.02 Å
S ×8 at 0.2367 0.9109 0.7469; neighbours 1 Si at 2.11 Å, 3 Nd at 2.88–3.03 Å
S ×4 at 0.1861 0.2500 0.0262; neighbours 5 Nd at 2.74–3.29 Å
S ×4 at 0.2692 0.7500 0.3005; neighbours 1 Si at 2.15 Å, 3 Nd at 2.90–2.94 Å
S ×4 at 0.8578 0.2500 0.8895; neighbours 1 Si at 2.11 Å, 3 Nd at 2.93–2.96 Å
Cl ×8 at 0.3966 0.4495 0.4407; neighbours 3 Nd at 2.81–2.90 Å
Volume 256.8 Å³ per formula unit, formation energy -2167 kJ/mol

### Ni15Cl16
Space group P1 (No. 1), 31 atoms in the conventional cell
Cell: a = 8.883 Å, b = 8.901 Å, c = 9.367 Å, α = 64.36 °, β = 65.18 °, γ = 64.85 °
Ni ×1 at 0.7555 0.2557 0.1983; neighbours 5 Cl at 2.31–2.53 Å
Ni ×1 at 0.5124 0.4913 0.4828; neighbours 5 Cl at 2.29–2.71 Å
Ni ×1 at 0.7273 0.0005 0.5857; neighbours 3 Cl at 2.22–2.35 Å
Ni ×1 at 0.3772 0.9024 0.8068; neighbours 3 Cl at 2.30–2.34 Å
Ni ×1 at 0.2450 0.2464 0.9952; neighbours 4 Cl at 2.26–2.52 Å
Ni ×1 at 0.4264 0.4127 0.9918; neighbours 4 Cl at 2.33–2.41 Å
Ni ×1 at 0.9962 0.4980 0.2538; neighbours 4 Cl at 2.33–2.46 Å
Ni ×1 at 0.2676 0.7352 0.2116; neighbours 5 Cl at 2.32–2.76 Å
Ni ×1 at 0.0344 0.0151 0.4453; neighbours 4 Cl at 2.31–2.37 Å
Ni ×1 at 0.1503 0.1847 0.6806; neighbours 4 Cl at 2.24–2.72 Å
Ni ×1 at 0.8255 0.3544 0.7511; neighbours 3 Cl at 2.23–2.47 Å
Ni ×1 at 0.0023 0.5237 0.7475; neighbours 4 Cl at 2.24–2.45 Å
Ni ×1 at 0.7119 0.7617 0.0125; neighbours 4 Cl at 2.28–2.60 Å
Ni ×1 at 0.7455 0.9432 0.3455; neighbours 3 Cl at 2.27–2.33 Å
Ni ×1 at 0.2693 0.7537 0.7102; neighbours 4 Cl at 2.32–2.38 Å
Cl ×1 at 0.2715 0.3344 0.7219; neighbours 4 Ni at 2.25–2.71 Å
Cl ×1 at 0.9436 0.4573 0.0369; neighbours 5 Ni at 2.38–2.60 Å
Cl ×1 at 0.2307 0.6953 0.9917; neighbours 4 Ni at 2.34–2.40 Å
Cl ×1 at 0.7517 0.7412 0.2466; neighbours 3 Ni at 2.28–2.33 Å
Cl ×1 at 0.0127 0.9832 0.2172; neighbours 4 Ni at 2.27–2.53 Å
Cl ×1 at 0.7791 0.2567 0.4425; neighbours 4 Ni at 2.22–2.42 Å
Cl ×1 at 0.0074 0.4663 0.5123; neighbours 4 Ni at 2.24–2.45 Å
Cl ×1 at 0.5414 0.5315 0.6974; neighbours 4 Ni at 2.32–2.47 Å
Cl ×1 at 0.7475 0.7345 0.7672; neighbours 3 Ni at 2.22–2.29 Å
Cl ×1 at 0.4432 0.9735 0.9815; neighbours 4 Ni at 2.33–2.76 Å
Cl ×1 at 0.6964 0.2097 0.0055; neighbours 3 Ni at 2.23–2.33 Å
Cl ×1 at 0.2449 0.2593 0.2307; neighbours 3 Ni at 2.26–2.38 Å
Cl ×1 at 0.4812 0.4699 0.2622; neighbours 3 Ni at 2.29–2.40 Å
Cl ×1 at 0.2904 0.7813 0.4399; neighbours 4 Ni at 2.34–2.48 Å
Cl ×1 at 0.4822 0.0282 0.5276; neighbours 4 Ni at 2.28–2.72 Å
Cl ×1 at 0.0292 0.9992 0.7004; neighbours 3 Ni at 2.24–2.32 Å
Volume 578.6 Å³ per formula unit, formation energy -1277 kJ/mol